# Crystal structures (computed, ±0.05 eV per atom)

LiFeVP4O14
Space group P1 (No. 1), 84 atoms in the conventional cell
Cell: a = 7.080 Å, b = 9.567 Å, c = 16.521 Å, α = 102.22 °, β = 96.05 °, γ = 111.63 °
Li: neighbours 4 O at 1.91–2.12 Å
V: neighbours 6 O at 1.84–1.98 Å
Fe: neighbours 6 O at 1.92–2.09 Å
P: neighbours 4 O at 1.48–1.62 Å
O: neighbours 1 to 2 P at 1.48–1.62 Å, 0 to 1 Fe at 1.92–2.09 Å, 0 to 1 V at 1.84–1.98 Å, 0 to 1 Li at 1.91–2.12 Å
Volume 249.0 Å³ per formula unit, formation energy -50.97 eV per formula unit

Gd2MoO6
Space group C2/c (No. 15), 72 atoms in the conventional cell
Cell: a = 16.413 Å, b = 11.107 Å, c = 5.389 Å, β = 108.09 °
Gd ×8 at 0.6699 0.1169 0.8826; neighbours 8 O at 2.20–2.66 Å
Gd ×4 at 0.5000 0.1097 0.2500; neighbours 8 O at 2.25–2.76 Å
Gd ×4 at 0.5000 0.6340 0.2500; neighbours 8 O at 2.24–2.49 Å
Mo ×8 at 0.1540 0.1427 0.9382; neighbours 5 O at 1.78–2.19 Å
O ×8 at 0.4080 0.9830 0.9205; neighbours 4 Gd at 2.20–2.40 Å
O ×8 at 0.7713 0.7961 0.7635; neighbours 1 Mo at 1.82 Å, 2 Gd at 2.41–2.45 Å
O ×8 at 0.7665 0.0523 0.6380; neighbours 1 Mo at 1.79 Å, 2 Gd at 2.46–2.57 Å
O ×8 at 0.3944 0.2791 0.3668; neighbours 1 Mo at 1.81 Å, 3 Gd at 2.45–2.76 Å
O ×8 at 0.0802 0.0337 0.9844; neighbours 1 Mo at 1.78 Å, 2 Gd at 2.40–2.49 Å
O ×8 at 0.4261 0.7633 0.4164; neighbours 1 Mo at 2.19 Å, 3 Gd at 2.24–2.31 Å
Volume 116.7 Å³ per formula unit, formation energy -28.33 eV per formula unit

Zr2CrCo3
Space group R-3m (No. 166), 18 atoms in the conventional cell
Cell: a = 5.012 Å, c = 11.678 Å
Zr ×6 at 0.0000 0.0000 0.3733; neighbours 9 Co at 2.81–2.91 Å, 3 Cr at 2.93 Å, 4 Zr at 2.96–3.04 Å
Cr ×3 at 0.3333 0.6667 0.6667; neighbours 6 Co at 2.43 Å, 6 Zr at 2.93 Å
Co ×9 at 0.3333 0.1667 0.1667; neighbours 2 Cr at 2.43 Å, 4 Co at 2.51 Å, 6 Zr at 2.81–2.91 Å
Volume 84.7 Å³ per formula unit, formation energy -1.55 eV per formula unit
Same arrangement of atoms: Zr2V3Fe, Zr2VNi3, Ho2FeAl3, Y2Mn3Fe

Co3B7ClO13
Space group R3c (No. 161), 144 atoms in the conventional cell
Cell: a = 8.512 Å, c = 20.915 Å
Co ×18 at 0.6278 0.8123 0.8422; neighbours 4 O at 2.02–2.07 Å, 1 Cl at 2.50 Å
B ×18 at 0.8704 0.4354 0.8639; neighbours 4 O at 1.44–1.55 Å
B ×6 at 0.6667 0.3333 0.7339; neighbours 3 O at 1.37 Å
B ×18 at 0.8351 0.6705 0.9191; neighbours 4 O at 1.45–1.49 Å
Cl ×6 at 0.3333 0.6667 0.9012; neighbours 3 Co at 2.50 Å
O ×18 at 0.5890 0.5631 0.8141; neighbours 2 B at 1.45 Å, 1 Co at 2.06 Å
O ×18 at 0.8876 0.3564 0.9235; neighbours 2 B at 1.46 Å, 1 Co at 2.02 Å
O ×6 at 0.3333 0.6667 0.6797; neighbours 3 B at 1.55 Å
O ×18 at 0.8393 0.8398 0.8975; neighbours 2 B at 1.37–1.49 Å, 1 Co at 2.05 Å
O ×18 at 0.5960 0.6381 0.7048; neighbours 2 B at 1.44–1.45 Å, 1 Co at 2.07 Å
Volume 218.7 Å³ per formula unit, formation energy -57.12 eV per formula unit
Same arrangement of atoms: Zn3B7ClO13, Fe3B7BrO13, Fe3B7ClO13

MgNd2IrO6
Space group P2_1/c (No. 14), 20 atoms in the conventional cell
Cell: a = 5.420 Å, b = 5.679 Å, c = 9.420 Å, β = 124.90 °
Nd ×4 at 0.2342 0.4366 0.2508; neighbours 9 O at 2.33–3.20 Å
Mg ×2 at 0.5000 0.5000 0.0000; neighbours 6 O at 2.02–2.07 Å
Ir ×2 at 0.0000 0.0000 0.0000; neighbours 6 O at 2.00–2.03 Å
O ×4 at 0.7471 0.1992 0.0507; neighbours 1 Ir at 2.03 Å, 1 Mg at 2.05 Å, 3 Nd at 2.35–2.71 Å
O ×4 at 0.3467 0.0296 0.2483; neighbours 1 Ir at 2.00 Å, 1 Mg at 2.02 Å, 3 Nd at 2.33–3.20 Å
O ×4 at 0.8592 0.7036 0.0506; neighbours 1 Ir at 2.02 Å, 1 Mg at 2.07 Å, 3 Nd at 2.37–2.70 Å
Volume 118.9 Å³ per formula unit, formation energy -28.13 eV per formula unit

ZnNiSiO5
Space group P-1 (No. 2), 16 atoms in the conventional cell
Cell: a = 5.020 Å, b = 5.228 Å, c = 6.746 Å, α = 105.48 °, β = 103.07 °, γ = 107.10 °
Zn ×2 at 0.1621 0.8028 0.2267; neighbours 5 O at 1.95–2.32 Å
Si ×2 at 0.8130 0.1853 0.2662; neighbours 4 O at 1.62–1.65 Å
Ni ×1 at 0.5000 0.5000 0.5000; neighbours 6 O at 1.83–1.87 Å
Ni ×1 at 0.5000 0.5000 0.0000; neighbours 6 O at 1.86–1.88 Å
O ×2 at 0.7859 0.3537 0.0926; neighbours 1 Si at 1.65 Å, 1 Ni at 1.88 Å, 2 Zn at 2.19–2.32 Å
O ×2 at 0.5367 0.1573 0.3608; neighbours 1 Si at 1.64 Å, 1 Ni at 1.87 Å, 1 Zn at 2.02 Å
O ×2 at 0.8854 0.7015 0.5297; neighbours 1 Si at 1.62 Å, 1 Ni at 1.85 Å
O ×2 at 0.2037 0.1352 0.8666; neighbours 1 Si at 1.64 Å, 1 Ni at 1.86 Å, 1 Zn at 1.95 Å
O ×2 at 0.6388 0.4661 0.7639; neighbours 2 Ni at 1.83–1.87 Å, 1 Zn at 1.96 Å
Volume 76.9 Å³ per formula unit, formation energy -14.54 eV per formula unit


# Crystal structures (±0.03 eV/atom)

Li4Cr2Fe3Ti3O16
Space group P1 (No. 1), 28 atoms in the conventional cell
Cell: a = 5.831 Å, b = 5.853 Å, c = 9.378 Å, α = 89.25 °, β = 89.81 °, γ = 60.15 °
Li ×1 at 0.3385 0.3307 0.8952; neighbours 4 O at 1.92–1.97 Å
Li ×1 at 0.0049 0.0063 0.9904; neighbours 4 O at 1.76–2.02 Å
Li ×1 at 0.9957 0.0002 0.4973; neighbours 4 O at 1.74–1.97 Å
Li ×1 at 0.6741 0.6676 0.3978; neighbours 4 O at 1.91–1.99 Å
Ti ×1 at 0.1993 0.6579 0.2193; neighbours 6 O at 1.86–2.13 Å
Ti ×1 at 0.6685 0.1409 0.2103; neighbours 6 O at 1.87–2.13 Å
Ti ×1 at 0.8387 0.8122 0.7201; neighbours 6 O at 1.86–2.19 Å, 1 Fe at 2.83 Å
Cr ×1 at 0.3290 0.3261 0.4911; neighbours 6 O at 1.81–2.08 Å
Cr ×1 at 0.6634 0.6639 0.9836; neighbours 6 O at 1.96–2.07 Å
Fe ×1 at 0.1532 0.1864 0.2131; neighbours 6 O at 1.97–2.08 Å
Fe ×1 at 0.3398 0.8285 0.7128; neighbours 6 O at 1.94–2.11 Å
Fe ×1 at 0.8095 0.3442 0.7104; neighbours 6 O at 1.93–2.13 Å, 1 Ti at 2.83 Å
O ×1 at 0.1610 0.6642 0.5988; neighbours 1 Li at 1.94 Å, 1 Ti at 1.99 Å, 1 Cr at 2.00 Å, 1 Fe at 2.05 Å
O ×1 at 0.4849 0.4785 0.3423; neighbours 2 Ti at 1.86–2.13 Å, 1 Li at 1.99 Å, 1 Cr at 2.08 Å
O ×1 at 0.3378 0.3423 0.1048; neighbours 2 Ti at 1.94 Å, 1 Li at 1.97 Å, 1 Fe at 1.99 Å
O ×1 at 0.9996 0.9950 0.3120; neighbours 1 Li at 1.74 Å, 2 Ti at 1.93 Å, 1 Fe at 1.97 Å
O ×1 at 0.9942 0.0031 0.8027; neighbours 1 Li at 1.76 Å, 1 Ti at 1.92 Å, 2 Fe at 1.93–1.94 Å
O ×1 at 0.6520 0.1746 0.5915; neighbours 1 Cr at 1.88 Å, 1 Li at 1.95 Å, 1 Fe at 2.00 Å, 1 Ti at 2.19 Å
O ×1 at 0.0488 0.4859 0.3457; neighbours 1 Li at 1.96 Å, 1 Cr at 1.97 Å, 1 Fe at 1.99 Å, 1 Ti at 2.01 Å
O ×1 at 0.4847 0.0409 0.3434; neighbours 1 Ti at 1.91 Å, 1 Li at 1.96 Å, 1 Cr at 2.02 Å, 1 Fe at 2.07 Å
O ×1 at 0.8359 0.8337 0.1035; neighbours 2 Ti at 1.87–2.13 Å, 1 Li at 2.02 Å, 1 Cr at 2.07 Å
O ×1 at 0.1649 0.1797 0.5890; neighbours 1 Cr at 1.81 Å, 1 Li at 1.97 Å, 2 Fe at 2.11–2.13 Å
O ×1 at 0.5276 0.9615 0.8411; neighbours 1 Ti at 1.94 Å, 1 Li at 1.95 Å, 1 Cr at 2.01 Å, 1 Fe at 2.03 Å
O ×1 at 0.9633 0.5225 0.8435; neighbours 1 Ti at 1.86 Å, 1 Li at 1.96 Å, 1 Cr at 2.01 Å, 1 Fe at 2.10 Å
O ×1 at 0.6688 0.6766 0.6010; neighbours 1 Li at 1.91 Å, 1 Ti at 1.92 Å, 2 Fe at 1.97 Å
O ×1 at 0.3302 0.8347 0.1010; neighbours 1 Ti at 1.91 Å, 1 Li at 1.94 Å, 1 Cr at 2.02 Å, 1 Fe at 2.08 Å
O ×1 at 0.5160 0.5225 0.8450; neighbours 1 Li at 1.92 Å, 2 Fe at 1.96–1.98 Å, 1 Cr at 1.96 Å
O ×1 at 0.8249 0.3286 0.1012; neighbours 1 Li at 1.95 Å, 1 Fe at 1.97 Å, 1 Ti at 2.01 Å, 1 Cr at 2.02 Å
Volume 277.6 Å³ per formula unit, formation energy -2.421 eV/atom

Na7Mn11O24
Space group P-1 (No. 2), 42 atoms in the conventional cell
Cell: a = 5.916 Å, b = 8.597 Å, c = 10.289 Å, α = 113.45 °, β = 105.05 °, γ = 90.16 °
Na ×1 at 0.5000 0.0000 0.5000; neighbours 6 O at 2.29–2.45 Å
Na ×2 at 0.9250 0.0375 0.3478; neighbours 4 O at 2.16–2.19 Å
Na ×2 at 0.4194 0.2780 0.3351; neighbours 4 O at 2.15–2.18 Å
Na ×2 at 0.2453 0.3489 0.9757; neighbours 6 O at 2.08–3.05 Å
Mn ×2 at 0.3308 0.8101 0.1481; neighbours 6 O at 1.85–2.00 Å
Mn ×1 at 0.5000 0.0000 0.0000; neighbours 6 O at 1.91–2.21 Å
Mn ×1 at 0.0000 0.0000 0.0000; neighbours 6 O at 1.91–2.14 Å
Mn ×2 at 0.8464 0.3237 0.1742; neighbours 6 O at 1.89–1.93 Å
Mn ×1 at 0.0000 0.5000 0.5000; neighbours 6 O at 1.94–2.22 Å
Mn ×2 at 0.3416 0.3512 0.6858; neighbours 6 O at 1.86–2.00 Å
Mn ×2 at 0.1643 0.6505 0.3149; neighbours 6 O at 1.86–1.98 Å
O ×2 at 0.1730 0.8528 0.2897; neighbours 2 Mn at 1.85 Å, 3 Na at 2.18–3.05 Å
O ×2 at 0.6287 0.8447 0.2789; neighbours 2 Mn at 1.86 Å, 3 Na at 2.17–2.78 Å
O ×2 at 0.3439 0.0303 0.1476; neighbours 3 Mn at 1.90–2.14 Å, 1 Na at 2.18 Å
O ×2 at 0.5293 0.2863 0.5566; neighbours 2 Mn at 1.87 Å, 2 Na at 2.17–2.29 Å
O ×2 at 0.1443 0.9046 0.8440; neighbours 3 Mn at 1.90–2.21 Å, 1 Na at 2.16 Å
O ×2 at 0.0287 0.2721 0.5519; neighbours 3 Mn at 1.93–2.22 Å, 1 Na at 2.19 Å
O ×2 at 0.9645 0.2342 0.0083; neighbours 3 Mn at 1.89–2.00 Å, 1 Na at 2.09 Å
O ×2 at 0.5538 0.2394 0.0269; neighbours 3 Mn at 1.89–1.98 Å, 1 Na at 2.10 Å
O ×2 at 0.1327 0.4311 0.3318; neighbours 3 Mn at 1.93–1.98 Å, 1 Na at 2.15 Å
O ×2 at 0.7127 0.4301 0.3367; neighbours 3 Mn at 1.93–2.00 Å, 1 Na at 2.16 Å
O ×2 at 0.6565 0.4103 0.8290; neighbours 3 Mn at 1.95–2.00 Å, 1 Na at 2.18 Å
O ×2 at 0.8492 0.5472 0.1793; neighbours 3 Mn at 1.90–1.97 Å, 1 Na at 2.08 Å
Volume 460.3 Å³ per formula unit, formation energy -1.945 eV/atom

Li3Sb3P4O16
Space group P1 (No. 1), 78 atoms in the conventional cell
Cell: a = 8.610 Å, b = 9.229 Å, c = 13.264 Å, α = 87.17 °, β = 89.67 °, γ = 83.27 °
Li: neighbours 4 to 6 O at 1.87–2.29 Å
Sb: neighbours 3 to 4 O at 1.97–2.43 Å, 1 P at 2.75–2.93 Å
P: neighbours 4 O at 1.48–1.61 Å, 0 to 1 Sb at 2.75–2.93 Å
O: neighbours 1 P at 1.48–1.61 Å, 0 to 1 Sb at 1.97–2.43 Å, 0 to 2 Li at 1.87–2.29 Å
Volume 348.5 Å³ per formula unit, formation energy -2.220 eV/atom